## Relaxed crystal structure (calculated, ±0.05 eV/atom)

### Ca10Al6Si13N30
Space group P1 (No. 1), 59 atoms in the conventional cell
Cell: a = 5.014 Å, b = 5.604 Å, c = 24.435 Å, α = 95.03 °, β = 90.11 °, γ = 90.03 °
Ca ×1 at 0.4977 0.4688 0.6077
Ca ×1 at 0.5061 0.7125 0.9921
Ca ×1 at 0.5359 0.0971 0.8134
Ca ×1 at 0.4961 0.8791 0.3993
Ca ×1 at 0.4899 0.2909 0.1979
Ca ×1 at 0.0145 0.6632 0.8118
Ca ×1 at 0.0004 0.3741 0.9691
Ca ×1 at 0.9947 0.9247 0.1970
Ca ×1 at 0.9994 0.4936 0.4010
Ca ×1 at 0.0000 0.1021 0.5954
Al ×1 at 0.9678 0.0545 0.4700
Al ×1 at 0.4701 0.3188 0.3296
Al ×1 at 0.4744 0.9828 0.6719
Al ×1 at 0.4670 0.3787 0.4733
Al ×1 at 0.4719 0.2142 0.0668
Al ×1 at 0.4672 0.7900 0.2672
Si ×1 at 0.0243 0.8546 0.9299
Si ×1 at 0.9807 0.1741 0.7306
Si ×1 at 0.9703 0.5891 0.5346
Si ×1 at 0.9727 0.6671 0.6730
Si ×1 at 0.9601 0.9986 0.3276
Si ×1 at 0.9665 0.4251 0.1279
Si ×1 at 0.9585 0.4779 0.2675
Si ×1 at 0.9663 0.9031 0.0675
Si ×1 at 0.5104 0.1549 0.9299
Si ×1 at 0.4747 0.8997 0.5320
Si ×1 at 0.4829 0.5076 0.7352
Si ×1 at 0.5041 0.6047 0.8756
Si ×1 at 0.4721 0.7371 0.1281
N ×1 at 0.6859 0.8666 0.9080
N ×1 at 0.6289 0.6170 0.5219
N ×1 at 0.6350 0.2313 0.7158
N ×1 at 0.6247 0.0193 0.3140
N ×1 at 0.6241 0.4563 0.1165
N ×1 at 0.6331 0.6955 0.6902
N ×1 at 0.6608 0.3606 0.8938
N ×1 at 0.6237 0.5027 0.2792
N ×1 at 0.6059 0.0779 0.4853
N ×1 at 0.6266 0.9221 0.0851
N ×1 at 0.5455 0.2676 0.9978
N ×1 at 0.5127 0.0312 0.5977
N ×1 at 0.5110 0.6148 0.8030
N ×1 at 0.4977 0.4488 0.4010
N ×1 at 0.4935 0.8603 0.1945
N ×1 at 0.1389 0.4671 0.7142
N ×1 at 0.1953 0.0912 0.9156
N ×1 at 0.1927 0.6146 0.9020
N ×1 at 0.1037 0.2711 0.3088
N ×1 at 0.1324 0.8469 0.5165
N ×1 at 0.1007 0.7627 0.2837
N ×1 at 0.1090 0.1828 0.0897
N ×1 at 0.1035 0.3565 0.4929
N ×1 at 0.1012 0.9561 0.6788
N ×1 at 0.1238 0.6958 0.1114
N ×1 at 0.0372 0.0892 0.7919
N ×1 at 0.0082 0.8017 0.0014
N ×1 at 0.0103 0.3801 0.1977
N ×1 at 0.0131 0.9524 0.3957
N ×1 at 0.0051 0.5431 0.6043
Volume 683.9 Å³ per formula unit, formation energy -1.373 eV/atom